## Crystal structures (calculated, from a machine-learned potential, ±0.7 kcal/mol per atom)

### Mg14HfBO15
Space group Pm (No. 6), 31 atoms in the conventional cell
Cell: a = 4.226 Å, b = 8.729 Å, c = 8.394 Å, β = 90.34 °
Hf ×1 at 0.0080 0.5000 0.0211; neighbours 5 O at 2.02–2.32 Å
Mg ×1 at 0.0056 0.0000 0.5087; neighbours 6 O at 1.93–2.20 Å
Mg ×1 at 0.0071 0.5000 0.4955; neighbours 5 O at 2.10–2.17 Å
Mg ×2 at 0.5114 0.7801 1.0000; neighbours 6 O at 2.09–2.45 Å
Mg ×2 at 0.5068 0.7537 0.5008; neighbours 6 O at 2.11–2.21 Å
Mg ×1 at 0.4972 0.0000 0.2588; neighbours 6 O at 2.05–2.42 Å
Mg ×1 at 0.5076 0.5000 0.2548; neighbours 4 O at 2.06–2.32 Å
Mg ×1 at 0.5132 0.0000 0.7568; neighbours 6 O at 2.05–2.18 Å
Mg ×1 at 0.5080 0.5000 0.7476; neighbours 6 O at 2.07–2.19 Å
Mg ×2 at 0.0051 0.7738 0.2502; neighbours 5 O at 1.99–2.15 Å
Mg ×2 at 0.0082 0.7416 0.7487; neighbours 6 O at 2.05–2.26 Å
B ×1 at 0.9876 0.0000 0.9315; neighbours 2 O at 1.39–1.53 Å
O ×1 at 0.9993 0.0000 0.2790; neighbours 5 Mg at 1.93–2.13 Å
O ×1 at 0.0150 0.0000 0.7504; neighbours 1 B at 1.53 Å, 5 Mg at 2.03–2.26 Å
O ×1 at 0.0082 0.5000 0.7453; neighbours 5 Mg at 2.10–2.11 Å, 1 Hf at 2.32 Å
O ×2 at 0.5058 0.7655 0.2480; neighbours 6 Mg at 2.05–2.32 Å
O ×2 at 0.5084 0.7508 0.7524; neighbours 6 Mg at 2.09–2.19 Å
O ×1 at 0.2989 0.0000 0.9876; neighbours 1 B at 1.39 Å, 4 Mg at 2.12–2.42 Å
O ×1 at 0.5083 0.5000 0.9936; neighbours 4 Mg at 2.07–2.45 Å, 2 Hf at 2.12 Å
O ×1 at 0.5064 0.0000 0.5127; neighbours 6 Mg at 2.05–2.15 Å
O ×1 at 0.5067 0.5000 0.5003; neighbours 6 Mg at 2.06–2.21 Å
O ×2 at 0.0091 0.7299 0.9986; neighbours 1 Hf at 2.02 Å, 4 Mg at 2.10–2.17 Å
O ×2 at 0.0068 0.7482 0.5044; neighbours 6 Mg at 2.05–2.20 Å
Volume 309.7 Å³ per formula unit, formation energy -1951 kcal/mol

### Mg6HfBO7
Space group P1 (No. 1), 15 atoms in the conventional cell
Cell: a = 4.047 Å, b = 4.099 Å, c = 11.277 Å, α = 100.46 °, β = 92.90 °, γ = 90.57 °
Hf ×1 at 0.0312 0.1563 0.4432; neighbours 5 O at 2.01–2.07 Å
Mg ×1 at 0.4737 0.4193 0.0172; neighbours 6 O at 2.02–2.17 Å
Mg ×1 at 0.5796 0.7184 0.5571; neighbours 3 O at 2.26–2.40 Å
Mg ×1 at 0.5558 0.8418 0.8387; neighbours 3 O at 2.05–2.17 Å
Mg ×1 at 0.4833 0.0225 0.2070; neighbours 5 O at 2.04–2.13 Å
Mg ×1 at 0.0217 0.3083 0.7479; neighbours 2 O at 2.03–2.46 Å
Mg ×1 at 0.9915 0.5432 0.2238; neighbours 6 O at 2.03–2.33 Å
B ×1 at 0.0487 0.7927 0.9732; neighbours 2 O at 1.38–1.42 Å
O ×1 at 0.9931 0.0588 0.2564; neighbours 1 Hf at 2.07 Å, 4 Mg at 2.08–2.11 Å
O ×1 at 0.4749 0.3343 0.8355; neighbours 5 Mg at 2.02–2.46 Å
O ×1 at 0.4907 0.5189 0.2040; neighbours 5 Mg at 2.03–2.07 Å
O ×1 at 0.3629 0.9358 0.0180; neighbours 1 B at 1.42 Å, 4 Mg at 2.03–2.17 Å
O ×1 at 0.5270 0.1503 0.4575; neighbours 2 Hf at 2.01–2.06 Å, 2 Mg at 2.27–2.40 Å
O ×1 at 0.9589 0.5507 0.0366; neighbours 1 B at 1.38 Å, 3 Mg at 2.02–2.17 Å
O ×1 at 0.0070 0.6485 0.4340; neighbours 2 Hf at 2.04–2.07 Å, 2 Mg at 2.26–2.33 Å
Volume 183.7 Å³ per formula unit, formation energy -843 kcal/mol

### Mg30HfBO31
Space group Pmm2 (No. 25), 63 atoms in the conventional cell
Cell: a = 8.486 Å, b = 8.515 Å, c = 8.404 Å
Hf ×1 at 0.5000 0.5000 0.0018; neighbours 6 O at 2.09–2.18 Å
Mg ×1 at 0.5000 0.0000 0.0016; neighbours 5 O at 1.93–2.16 Å
Mg ×1 at 0.0000 0.5000 0.0053; neighbours 6 O at 1.92–2.18 Å
Mg ×1 at 0.0000 0.0000 0.5009; neighbours 6 O at 1.94–2.14 Å
Mg ×1 at 0.5000 0.0000 0.4970; neighbours 5 O at 2.08–2.14 Å
Mg ×1 at 0.0000 0.5000 0.4986; neighbours 6 O at 2.04–2.13 Å
Mg ×1 at 0.5000 0.5000 0.5005; neighbours 6 O at 2.02–2.13 Å
Mg ×4 at 0.7606 0.7627 0.0014; neighbours 6 O at 2.04–2.24 Å
Mg ×4 at 0.7516 0.7527 0.5005; neighbours 6 O at 2.10–2.15 Å
Mg ×2 at 0.7626 0.0000 0.2450; neighbours 5 O at 2.03–2.21 Å
Mg ×2 at 0.7570 0.5000 0.2565; neighbours 6 O at 2.06–2.18 Å
Mg ×2 at 0.7363 0.0000 0.7524; neighbours 6 O at 2.01–2.24 Å
Mg ×2 at 0.7532 0.5000 0.7458; neighbours 6 O at 2.05–2.15 Å
Mg ×2 at 0.0000 0.7572 0.2459; neighbours 6 O at 2.08–2.19 Å
Mg ×2 at 0.5000 0.7526 0.2531; neighbours 5 O at 2.09–2.15 Å
Mg ×2 at 0.0000 0.7364 0.7530; neighbours 6 O at 2.01–2.24 Å
Mg ×2 at 0.5000 0.7516 0.7490; neighbours 6 O at 2.08–2.14 Å
B ×1 at 0.0000 0.0000 0.9163; neighbours 1 O at 1.35 Å
O ×1 at 0.0000 0.0000 0.2706; neighbours 5 Mg at 1.94–2.08 Å
O ×1 at 0.0000 0.5000 0.2554; neighbours 6 Mg at 2.04–2.19 Å
O ×1 at 0.5000 0.5000 0.2602; neighbours 5 Mg at 2.02–2.18 Å, 1 Hf at 2.17 Å
O ×1 at 0.0000 0.0000 0.7561; neighbours 1 B at 1.35 Å, 5 Mg at 2.14–2.24 Å
O ×1 at 0.5000 0.0000 0.7445; neighbours 6 Mg at 2.01–2.16 Å
O ×1 at 0.0000 0.5000 0.7464; neighbours 6 Mg at 2.01–2.18 Å
O ×1 at 0.5000 0.5000 0.7420; neighbours 5 Mg at 2.03–2.15 Å, 1 Hf at 2.18 Å
O ×4 at 0.7520 0.7490 0.2506; neighbours 6 Mg at 2.10–2.14 Å
O ×4 at 0.7507 0.7499 0.7518; neighbours 6 Mg at 2.10–2.13 Å
O ×2 at 0.7275 0.0000 0.9993; neighbours 5 Mg at 1.93–2.09 Å
O ×2 at 0.7462 0.5000 0.0006; neighbours 1 Hf at 2.09 Å, 5 Mg at 2.14–2.24 Å
O ×2 at 0.7524 0.0000 0.5076; neighbours 6 Mg at 2.06–2.21 Å
O ×2 at 0.7506 0.5000 0.5015; neighbours 6 Mg at 2.05–2.15 Å
O ×2 at 0.0000 0.7257 0.9991; neighbours 5 Mg at 1.92–2.09 Å
O ×2 at 0.5000 0.7549 0.0005; neighbours 5 Mg at 2.09–2.21 Å, 1 Hf at 2.17 Å
O ×2 at 0.0000 0.7501 0.5067; neighbours 6 Mg at 2.07–2.19 Å
O ×2 at 0.5000 0.7494 0.5018; neighbours 6 Mg at 2.08–2.14 Å
Volume 607.3 Å³ per formula unit, formation energy -4200 kcal/mol